# Crystal structures (computed, machine-learned potential, ±0.05 eV/atom)

AlSn2C8PH24
Space group P-1 (No. 2), 72 atoms in the conventional cell
Cell: a = 9.251 Å, b = 9.608 Å, c = 9.785 Å, α = 78.17 °, β = 81.12 °, γ = 65.74 °
Al ×2 at 0.0320 0.6382 0.0682
Sn ×2 at 0.1913 0.6380 0.6592
Sn ×2 at 0.7236 0.8144 0.7568
P ×2 at 0.9792 0.6125 0.8403
H ×2 at 0.2029 0.6778 0.3751
H ×2 at 0.2269 0.2737 0.5008
H ×2 at 0.3164 0.8567 0.6078
H ×2 at 0.6328 0.6607 0.6056
H ×2 at 0.6662 0.4408 0.0139
H ×2 at 0.5728 0.0842 0.1170
H ×2 at 0.4325 0.4067 0.7994
H ×2 at 0.3884 0.3375 0.6625
H ×2 at 0.2035 0.9498 0.2072
H ×2 at 0.6987 0.4377 0.8325
H ×2 at 0.5030 0.4525 0.6242
H ×2 at 0.1599 0.9749 0.3859
H ×2 at 0.1601 0.0800 0.9255
H ×2 at 0.5236 0.7142 0.9402
H ×2 at 0.1223 0.1769 0.7536
H ×2 at 0.9205 0.4246 0.5533
H ×2 at 0.1147 0.9392 0.6742
H ×2 at 0.0062 0.7784 0.4418
H ×2 at 0.2561 0.7366 0.0499
H ×2 at 0.2632 0.8210 0.7899
H ×2 at 0.5650 0.8476 0.0131
H ×2 at 0.3589 0.8761 0.3210
H ×2 at 0.7422 0.7973 0.1562
H ×2 at 0.5731 0.8569 0.5252
C ×2 at 0.4622 0.1762 0.0817
C ×2 at 0.1445 0.1894 0.8560
C ×2 at 0.1106 0.6705 0.4567
C ×2 at 0.5958 0.5660 0.3094
C ×2 at 0.2258 0.8377 0.6856
C ×2 at 0.2460 0.9711 0.2956
C ×2 at 0.2520 0.6220 0.0669
C ×2 at 0.3301 0.2425 0.4252
Volume 386.9 Å³ per formula unit, formation energy -0.133 eV/atom

Hf2Al4C5
Space group R-3m (No. 166), 33 atoms in the conventional cell
Cell: a = 3.316 Å, c = 40.757 Å
Hf ×6 at 0.3333 0.6667 0.0328
Al ×6 at 0.6667 0.3333 0.2445
Al ×6 at 0.0000 0.0000 0.1892
C ×6 at 0.0000 0.0000 0.2673
C ×3 at 0.0000 0.0000 0.0000
C ×6 at 0.0000 0.0000 0.1360
Volume 129.4 Å³ per formula unit, formation energy -0.569 eV/atom

Hf2Al3C4
Space group P6_3/mmc (No. 194), 18 atoms in the conventional cell
Cell: a = 3.317 Å, c = 22.049 Å
Hf ×4 at 0.6667 0.3333 0.0578
Al ×4 at 0.0000 0.0000 0.1588
Al ×2 at 0.6667 0.3333 0.7500
C ×4 at 0.6667 0.3333 0.6271
C ×2 at 0.0000 0.0000 0.2500
C ×2 at 0.0000 0.0000 0.0000
Volume 105.0 Å³ per formula unit, formation energy -0.664 eV/atom

Hf2Al3C5
Space group P6_3/mmc (No. 194), 20 atoms in the conventional cell
Cell: a = 3.215 Å, c = 24.166 Å
Hf ×4 at 0.3333 0.6667 0.4437
Al ×4 at 0.0000 0.0000 0.3464
Al ×2 at 0.6667 0.3333 0.2500
C ×4 at 0.3333 0.6667 0.2838
C ×4 at 0.6667 0.3333 0.3876
C ×2 at 0.0000 0.0000 0.5000
Volume 108.2 Å³ per formula unit, formation energy -0.269 eV/atom

Ho3AlC
Space group Pm-3m (No. 221), 5 atoms in the conventional cell
Cell: a = 4.820 Å
Ho ×3 at 0.5000 0.0000 0.0000
Al ×1 at 0.5000 0.5000 0.5000
C ×1 at 0.0000 0.0000 0.0000
Volume 112.0 Å³ per formula unit, formation energy -0.518 eV/atom

AlC7NI
Space group Iba2 (No. 45), 80 atoms in the conventional cell
Cell: a = 10.219 Å, b = 15.817 Å, c = 8.803 Å
Al ×8 at 0.1353 0.0584 0.8575
C ×8 at 0.2329 0.1122 0.0214
C ×8 at 0.6334 0.4353 0.3612
C ×8 at 0.2946 0.1283 0.8699
C ×8 at 0.0184 0.2382 0.6711
C ×8 at 0.1592 0.3371 0.5031
C ×8 at 0.0707 0.2881 0.5789
C ×8 at 0.9681 0.1127 0.8045
I ×8 at 0.8136 0.3806 0.4202
N ×8 at 0.9479 0.1935 0.7560
Volume 177.8 Å³ per formula unit, formation energy 1.059 eV/atom

KAlCO5
Space group Cmcm (No. 63), 32 atoms in the conventional cell
Cell: a = 7.696 Å, b = 10.431 Å, c = 5.643 Å
K ×4 at 0.0000 0.1122 0.7500
Al ×4 at 0.0000 0.5000 0.5000
C ×4 at 0.0000 0.7379 0.7500
O ×4 at 0.0000 0.8562 0.7500
O ×8 at 0.0000 0.6740 0.5492
O ×8 at 0.3332 0.9936 0.7500
Volume 113.2 Å³ per formula unit, formation energy -1.773 eV/atom

KAlCO6
Space group P2_12_12_1 (No. 19), 36 atoms in the conventional cell
Cell: a = 5.859 Å, b = 8.464 Å, c = 9.067 Å
K ×4 at 0.3283 0.4385 0.7694
Al ×4 at 0.9043 0.3024 0.5557
C ×4 at 0.6654 0.4627 0.3078
O ×4 at 0.8073 0.4639 0.4145
O ×4 at 0.4890 0.8585 0.2077
O ×4 at 0.6846 0.5759 0.2122
O ×4 at 0.6864 0.1733 0.5040
O ×4 at 0.5236 0.1760 0.8996
O ×4 at 0.9531 0.7774 0.5239
Volume 112.4 Å³ per formula unit, formation energy -1.820 eV/atom